Relaxed crystal structure (calculated, from a machine-learned potential, ±0.7 kcal/mol per atom)

CaBi2Nb2O9
Space group Fmm2 (No. 42), 56 atoms in the conventional cell
Cell: a = 5.535 Å, b = 24.455 Å, c = 5.603 Å
Ca ×4 at 0.5000 0.5000 0.2641
Nb ×8 at 0.5000 0.0828 0.2837
Bi ×8 at 0.5000 0.3007 0.1971
O ×16 at 0.7448 0.0741 0.5656
O ×8 at 0.5000 0.1588 0.3299
O ×8 at 0.7500 0.2500 0.5093
O ×4 at 0.5000 0.0000 0.3297
Volume 189.6 Å³ per formula unit, formation energy -779 kcal/mol

Relaxed crystal structures (±0.05 eV/atom)

### IrSb
Space group P6_3/mmc (No. 194), 4 atoms in the conventional cell
Cell: a = 4.003 Å, c = 5.513 Å
Sb ×2 at 0.3333 0.6667 0.2500; neighbours 6 Ir at 2.69 Å
Ir ×2 at 0.0000 0.0000 0.0000; neighbours 6 Sb at 2.69 Å, 2 Ir at 2.76 Å
Volume 38.2 Å³ per formula unit, formation energy -0.213 eV/atom
Same arrangement of atoms: PtTe, IrSn, NiAs, PdSb

---

### Sm2Mo2O7
Space group Fd-3m (No. 227), 88 atoms in the conventional cell, origin choice 2
Cell: a = 10.211 Å
Sm ×16 at 0.5000 0.7500 0.7500; neighbours 6 O at 2.30 Å
Mo ×16 at 0.0000 0.7500 0.7500; neighbours 8 O at 2.13–2.21 Å
O ×48 at 0.3750 0.8750 0.6109; neighbours 2 Mo at 2.13 Å, 2 Sm at 2.30 Å
O ×8 at 0.3750 0.8750 0.3750; neighbours 4 Mo at 2.21 Å
Volume 133.1 Å³ per formula unit, formation energy -2.409 eV/atom
Same arrangement of atoms: Pb2Lu2O7

---

### CrW2N3
Space group Cm (No. 8), 12 atoms in the conventional cell
Cell: a = 7.164 Å, b = 2.839 Å, c = 6.012 Å, β = 101.72 °
Cr ×2 at 0.5828 0.5000 0.0088; neighbours 5 N at 2.04–2.16 Å, 5 W at 2.67–2.79 Å
W ×2 at 0.5490 0.0000 0.3750; neighbours 5 N at 2.06–2.19 Å, 2 Cr at 2.67 Å, 5 W at 2.81–2.84 Å
W ×2 at 0.3135 0.0000 0.6981; neighbours 6 N at 2.07–2.15 Å, 3 Cr at 2.73–2.79 Å, 5 W at 2.81–2.84 Å
N ×2 at 0.2914 0.5000 0.9423; neighbours 3 Cr at 2.04–2.16 Å, 2 W at 2.07 Å
N ×2 at 0.5167 0.5000 0.6427; neighbours 5 W at 2.08–2.19 Å, 1 Cr at 2.16 Å
N ×2 at 0.2467 0.0000 0.3332; neighbours 4 W at 2.06–2.15 Å, 1 Cr at 2.06 Å
Volume 59.9 Å³ per formula unit, formation energy -0.270 eV/atom

---

### Mg3N2
Space group Ia-3 (No. 206), 80 atoms in the conventional cell
Cell: a = 9.919 Å
Mg ×48 at 0.1391 0.8679 0.5980; neighbours 4 N at 2.08–2.17 Å
N ×8 at 0.0000 0.0000 0.5000; neighbours 6 Mg at 2.14 Å
N ×24 at 0.2500 0.2195 0.5000; neighbours 6 Mg at 2.08–2.17 Å
Volume 61.0 Å³ per formula unit, formation energy -0.907 eV/atom
Same arrangement of atoms: Ca3N2, Pm2O3, Cu2O3, Tm2S3